# Reactions of solids, 0 K (computed)

2 Gd2O3 + 3 ZrS2 → 2 Gd2S3 + 3 ZrO2   -100 ± 10 kcal/mol
3 BaSe + Gd2S3 → 3 BaS + Gd2Se3   18 ± 8 kcal/mol
3 ZnS + 2 GaBr3 → 3 ZnBr2 + Ga2S3   -6 ± 7 kcal/mol
Li2Te + SrF2 → 2 LiF + SrTe   -12 ± 4 kcal/mol
3 BaBr2 + 2 YI3 → 3 BaI2 + 2 YBr3   2 ± 3 kcal/mol
2 CsCl + CdBr2 → 2 CsBr + CdCl2   0 ± 1.2 kcal/mol

---

3 K2S + 2 LuF3 -> 6 KF + Lu2S3
Formation energies (kJ/mol): K2S -363; LuF3 -1683; KF -568; Lu2S3 -1128.
ΔE = 6×(-568) + 1×(-1128) − 3×(-363) − 2×(-1683) = -81 ± 40 kJ/mol

4 CsCl + ZrBr4 -> 4 CsBr + ZrCl4
Formation energies (kJ/mol): CsCl -443.9; ZrBr4 -696.9; CsBr -400.1; ZrCl4 -988.4.
ΔE = 4×(-400.1) + 1×(-988.4) − 4×(-443.9) − 1×(-696.9) ≈ -116 ± 9 kJ/mol

K3N + NdCl3 -> 3 KCl + NdN
Formation energies (kJ/mol): K3N 186; NdCl3 -1038; KCl -437; NdN -305.
ΔE = 3×(-437) + 1×(-305) − 1×(186) − 1×(-1038) = -764 ± 30 kJ/mol

K3N + ScCl3 -> 3 KCl + ScN
Formation energies (kJ/mol): K3N 186; ScCl3 -951; KCl -437; ScN -412.
ΔE = 3×(-437) + 1×(-412) − 1×(186) − 1×(-951) = -958 ± 30 kJ/mol

---

2 CaF2 + HfO2 ⟶ 2 CaO + HfF4   90 ± 3 kcal/mol
CaO + SrSe ⟶ CaSe + SrO   13 ± 3 kcal/mol

---

3 K2O + 2 AlI3 = 6 KI + Al2O3   -478 ± 7 kcal/mol
3 K2Se + 2 LaBr3 = 6 KBr + La2Se3   -132 ± 12 kcal/mol
3 CdF2 + 2 LuCl3 = 3 CdCl2 + 2 LuF3   -126 ± 3 kcal/mol
3 CsF + YI3 = 3 CsI + YF3   -115 ± 1.7 kcal/mol
Mg3N2 + 2 GaI3 = 3 MgI2 + 2 GaN   -114 ± 10 kcal/mol
AlI3 + YCl3 = AlCl3 + YI3   -5 ± 1.3 kcal/mol
3 BeI2 + 2 LuCl3 = 3 BeCl2 + 2 LuI3   -19 ± 3 kcal/mol
4 AlN + 3 HfF4 = 4 AlF3 + Hf3N4   -41 ± 18 kcal/mol
KF + CsI = KI + CsF   8 ± 0.7 kcal/mol
3 CaBr2 + Al2O3 = 3 CaO + 2 AlBr3   191 ± 5 kcal/mol